Lowest-energy products of mixtures of solids, 0 K (calculated)

4 CdSe + 3 Ti → 4 Cd + Ti3Se4   -79 ± 10 kcal/mol
5 Mn3N2 + 14 Li3N → 9 Mn + 6 Li7MnN4   -191 ± 80 kcal/mol
CrF3 + AgF: no products of lower energy found
As2Se3 + CeSe2: no products of lower energy found
10 CeTe2 + Hg → Ce10Te19 + HgTe   -6 ± 30 kcal/mol
AlN + LuN: no products of lower energy found
3 SrO + 2 Sc → 3 Sr + Sc2O3   -34 ± 4 kcal/mol
Gd2O3 + UO3: no products of lower energy found


RuO2 + Pt: no products of lower energy found

Ca3N2 + 2 Al → 3 Ca + 2 AlN
Formation energies (eV): Ca3N2 -4.22; Al 0.00; Ca 0.00; AlN -3.26.
ΔE = 3×(0.00) + 2×(-3.26) − 1×(-4.22) − 2×(0.00) = -2.30 ± 0.6 eV

Cr2O3 + 3 Eu → 2 Cr + 3 EuO
Formation energies (eV): Cr2O3 -11.75; Eu 0.00; Cr 0.00; EuO -6.18.
ΔE = 2×(0.00) + 3×(-6.18) − 1×(-11.75) − 3×(0.00) = -6.79 ± 0.16 eV

Lu2O3 + Ce2O3: no products of lower energy found

InI3 + Pb → InI + PbI2
Formation energies (eV): InI3 -2.32; Pb 0.00; InI -1.04; PbI2 -1.81.
ΔE = 1×(-1.04) + 1×(-1.81) − 1×(-2.32) − 1×(0.00) = -0.53 ± 0.1 eV

PdF4 + LaF3: no products of lower energy found


CaF2 + CeF4: no products of lower energy found

RhBr3 + GeBr4: no products of lower energy found

La2O3 + Sn: no products of lower energy found

TlI + Hg: no products of lower energy found


Dy2O3 + Au: no products of lower energy found
VF5 + MnF4: no products of lower energy found
As2S3 + 6 Na -> 2 As + 3 Na2S   -1027 ± 40 kJ/mol


ScN + PrN: no products of lower energy found
OsTe2 + EuTe: no products of lower energy found
FeI2 + Bi: no products of lower energy found
3 RuO2 + 4 Bi ⟶ 3 Ru + 2 Bi2O3   -212 ± 20 kJ/mol
B2S3 + Ac2S3: no products of lower energy found
ThI4 + CdI2: no products of lower energy found


LiI + TiI4: no products of lower energy found
3 NbCl5 + 5 Sc = 3 Nb + 5 ScCl3   -2326 ± 40 kJ/mol
Tm2S3 + 2 K = K2S + 2 TmS   -88 ± 20 kJ/mol
LaBr3 + HgBr2: no products of lower energy found
Sb2S3 + HfS2: no products of lower energy found
2 WO3 + Ni = WO2 + NiWO4   -26 ± 17 kJ/mol
OsBr4 + DyBr3: no products of lower energy found
ScCl3 + Tl: no products of lower energy found